## Crystal structures (calculated, from a machine-learned potential, ±3 kJ/mol per atom)

Ba4Ce2BiO12
Space group P1 (No. 1), 19 atoms in the conventional cell
Cell: a = 6.047 Å, b = 6.191 Å, c = 8.620 Å, α = 88.90 °, β = 88.84 °, γ = 89.92 °
Ba ×1 at 0.5065 0.0073 0.2746; neighbours 11 O at 2.74–3.40 Å
Ba ×1 at 0.9915 0.4880 0.2684; neighbours 12 O at 2.64–3.56 Å
Ba ×1 at 0.4959 0.0264 0.7390; neighbours 11 O at 2.68–3.53 Å
Ba ×1 at 0.9903 0.5002 0.7218; neighbours 11 O at 2.73–3.37 Å
Ce ×1 at 0.4978 0.5107 0.0000; neighbours 6 O at 2.00–2.26 Å
Ce ×1 at 0.0014 0.0018 0.0008; neighbours 6 O at 2.21–2.24 Å
Bi ×1 at 0.0010 0.0109 0.5020; neighbours 6 O at 2.01–2.14 Å
O ×1 at 0.4845 0.4632 0.2299; neighbours 1 Ce at 2.00 Å, 4 Ba at 2.84–3.40 Å
O ×1 at 0.9912 0.0461 0.2543; neighbours 1 Bi at 2.14 Å, 1 Ce at 2.21 Å, 4 Ba at 2.74–3.46 Å
O ×1 at 0.5116 0.5568 0.7698; neighbours 1 Ce at 2.00 Å, 4 Ba at 2.92–3.30 Å
O ×1 at 0.0069 0.9573 0.7470; neighbours 1 Bi at 2.13 Å, 1 Ce at 2.21 Å, 4 Ba at 2.84–3.37 Å
O ×1 at 0.2024 0.3030 0.9666; neighbours 2 Ce at 2.23 Å, 3 Ba at 2.75–3.15 Å
O ×1 at 0.7593 0.2330 0.5204; neighbours 1 Bi at 2.01 Å, 4 Ba at 2.74–3.01 Å
O ×1 at 0.7908 0.7422 0.4850; neighbours 1 Bi at 2.10 Å, 4 Ba at 2.73–3.32 Å
O ×1 at 0.3117 0.8183 0.0270; neighbours 2 Ce at 2.21–2.22 Å, 3 Ba at 2.74–3.46 Å
O ×1 at 0.8078 0.6998 0.0269; neighbours 2 Ce at 2.21–2.23 Å, 3 Ba at 2.70–3.39 Å
O ×1 at 0.1841 0.7232 0.4786; neighbours 1 Bi at 2.11 Å, 4 Ba at 2.64–3.53 Å
O ×1 at 0.2654 0.2067 0.5072; neighbours 1 Bi at 2.01 Å, 4 Ba at 2.68–3.16 Å
O ×1 at 0.6998 0.2050 0.9806; neighbours 2 Ce at 2.22–2.26 Å, 4 Ba at 2.70–3.56 Å
Volume 322.6 Å³ per formula unit, formation energy -4587 kJ/mol

---

Ba10CeBi9O30
Space group P1 (No. 1), 50 atoms in the conventional cell
Cell: a = 8.698 Å, b = 10.572 Å, c = 10.592 Å, α = 80.31 °, β = 66.21 °, γ = 66.19 °
Ba ×1 at 0.8432 0.1031 0.6977; neighbours 12 O at 2.70–3.52 Å
Ba ×1 at 0.2478 0.5000 0.5026; neighbours 12 O at 2.71–3.50 Å
Ba ×1 at 0.0445 0.3077 0.1025; neighbours 12 O at 2.68–3.45 Å
Ba ×1 at 0.6446 0.8975 0.3056; neighbours 12 O at 2.71–3.47 Å
Ba ×1 at 0.4489 0.7023 0.9019; neighbours 12 O at 2.67–3.52 Å
Ba ×1 at 0.1594 0.8967 0.2999; neighbours 12 O at 2.68–3.44 Å
Ba ×1 at 0.5491 0.3028 0.0994; neighbours 12 O at 2.68–3.52 Å
Ba ×1 at 0.3581 0.0998 0.6920; neighbours 12 O at 2.74–3.50 Å
Ba ×1 at 0.9503 0.6945 0.8993; neighbours 12 O at 2.72–3.52 Å
Ba ×1 at 0.7542 0.4961 0.4976; neighbours 12 O at 2.69–3.46 Å
Ce ×1 at 0.9990 0.0021 0.9995; neighbours 6 O at 2.15–2.24 Å
Bi ×1 at 0.4980 0.0031 0.0016; neighbours 6 O at 2.06–2.15 Å
Bi ×1 at 0.9005 0.3986 0.7996; neighbours 6 O at 2.09–2.14 Å
Bi ×1 at 0.7040 0.1983 0.3945; neighbours 6 O at 2.09–2.12 Å
Bi ×1 at 0.2987 0.7976 0.6041; neighbours 6 O at 2.07–2.14 Å
Bi ×1 at 0.0985 0.6027 0.2004; neighbours 6 O at 2.17–2.25 Å
Bi ×1 at 0.8028 0.7963 0.5997; neighbours 6 O at 2.16–2.40 Å
Bi ×1 at 0.5980 0.6003 0.2018; neighbours 6 O at 2.20–2.32 Å
Bi ×1 at 0.3987 0.4017 0.8021; neighbours 6 O at 2.17–2.39 Å
Bi ×1 at 0.2019 0.2007 0.3964; neighbours 6 O at 2.15–2.40 Å
O ×1 at 0.6251 0.9438 0.7976; neighbours 2 Bi at 2.06–2.40 Å, 4 Ba at 2.78–3.40 Å
O ×1 at 0.0341 0.3347 0.5935; neighbours 2 Bi at 2.09–2.32 Å, 4 Ba at 2.82–3.32 Å
O ×1 at 0.8377 0.1395 0.1837; neighbours 1 Bi at 2.12 Å, 1 Ce at 2.23 Å, 4 Ba at 2.80–3.44 Å
O ×1 at 0.4362 0.7293 0.3948; neighbours 2 Bi at 2.14–2.26 Å, 4 Ba at 2.80–3.31 Å
O ×1 at 0.2415 0.5348 0.9812; neighbours 2 Bi at 2.17–2.23 Å, 4 Ba at 2.80–3.33 Å
O ×1 at 0.2581 0.9794 0.0141; neighbours 1 Bi at 2.15 Å, 1 Ce at 2.23 Å, 4 Ba at 2.88–3.32 Å
O ×1 at 0.6705 0.3698 0.8113; neighbours 2 Bi at 2.10–2.29 Å, 4 Ba at 2.81–3.34 Å
O ×1 at 0.4737 0.1686 0.4056; neighbours 2 Bi at 2.10–2.29 Å, 4 Ba at 2.80–3.35 Å
O ×1 at 0.0700 0.7639 0.6185; neighbours 2 Bi at 2.10–2.29 Å, 4 Ba at 2.80–3.38 Å
O ×1 at 0.8554 0.5817 0.2101; neighbours 2 Bi at 2.17–2.20 Å, 4 Ba at 2.85–3.20 Å
O ×1 at 0.3690 0.0595 0.2095; neighbours 2 Bi at 2.09–2.28 Å, 4 Ba at 2.79–3.43 Å
O ×1 at 0.7682 0.4644 0.0054; neighbours 2 Bi at 2.10–2.32 Å, 4 Ba at 2.79–3.34 Å
O ×1 at 0.5709 0.2630 0.5993; neighbours 2 Bi at 2.09–2.39 Å, 4 Ba at 2.78–3.32 Å
O ×1 at 0.1612 0.8650 0.8142; neighbours 1 Bi at 2.14 Å, 1 Ce at 2.24 Å, 4 Ba at 2.82–3.41 Å
O ×1 at 0.9561 0.6658 0.4200; neighbours 2 Bi at 2.16–2.22 Å, 4 Ba at 2.80–3.37 Å
O ×1 at 0.7372 0.0284 0.9883; neighbours 1 Bi at 2.15 Å, 1 Ce at 2.23 Å, 4 Ba at 2.87–3.35 Å
O ×1 at 0.1331 0.4242 0.7879; neighbours 2 Bi at 2.10–2.29 Å, 4 Ba at 2.84–3.28 Å
O ×1 at 0.9348 0.2286 0.3806; neighbours 2 Bi at 2.10–2.29 Å, 4 Ba at 2.80–3.31 Å
O ×1 at 0.5285 0.8283 0.5928; neighbours 2 Bi at 2.10–2.30 Å, 4 Ba at 2.80–3.35 Å
O ×1 at 0.3413 0.6250 0.1885; neighbours 2 Bi at 2.17–2.20 Å, 4 Ba at 2.85–3.27 Å
O ×1 at 0.1983 0.9980 0.5365; neighbours 2 Bi at 2.07–2.40 Å, 4 Ba at 2.70–3.47 Å
O ×1 at 0.9951 0.8240 0.1316; neighbours 1 Ce at 2.15 Å, 1 Bi at 2.25 Å, 4 Ba at 2.71–3.52 Å
O ×1 at 0.7982 0.6070 0.7364; neighbours 2 Bi at 2.12–2.27 Å, 4 Ba at 2.67–3.50 Å
O ×1 at 0.5996 0.4052 0.3287; neighbours 2 Bi at 2.12–2.26 Å, 4 Ba at 2.71–3.45 Å
O ×1 at 0.3975 0.2106 0.9441; neighbours 2 Bi at 2.09–2.31 Å, 4 Ba at 2.68–3.52 Å
O ×1 at 0.4044 0.5935 0.6679; neighbours 2 Bi at 2.09–2.28 Å, 4 Ba at 2.69–3.52 Å
O ×1 at 0.2003 0.3834 0.2701; neighbours 2 Bi at 2.15–2.24 Å, 4 Ba at 2.68–3.46 Å
O ×1 at 0.0019 0.1894 0.8657; neighbours 1 Bi at 2.14 Å, 1 Ce at 2.24 Å, 4 Ba at 2.74–3.52 Å
O ×1 at 0.8064 0.9922 0.4578; neighbours 2 Bi at 2.10–2.35 Å, 4 Ba at 2.68–3.50 Å
O ×1 at 0.5953 0.7969 0.0662; neighbours 2 Bi at 2.10–2.32 Å, 4 Ba at 2.72–3.42 Å
Volume 815.3 Å³ per formula unit, formation energy -10356 kJ/mol

---

Ba2CeBiO6
Space group Fm-3m (No. 225), 40 atoms in the conventional cell
Cell: a = 8.763 Å
Ba ×8 at 0.7500 0.2500 0.7500; neighbours 12 O at 3.10 Å
Ce ×4 at 0.5000 0.0000 0.0000; neighbours 6 O at 2.19 Å
Bi ×4 at 0.5000 0.5000 0.0000; neighbours 6 O at 2.19 Å
O ×24 at 0.7497 0.5000 0.0000; neighbours 1 Bi at 2.19 Å, 1 Ce at 2.19 Å, 4 Ba at 3.10 Å
Volume 168.2 Å³ per formula unit, formation energy -2578 kJ/mol
Same arrangement of atoms: Cs2InAuBr6, Sr2CrTaO6, Rb2HgPdF6, Cs2NaTlBr6

---

BaSrCeBiO6
Space group P-1 (No. 2), 20 atoms in the conventional cell
Cell: a = 6.049 Å, b = 6.168 Å, c = 8.622 Å, α = 89.95 °, β = 89.97 °, γ = 89.78 °
Ba ×2 at 0.9939 0.9664 0.7476; neighbours 10 O at 2.59–3.47 Å
Sr ×2 at 0.5144 0.4583 0.7484; neighbours 8 O at 2.48–3.18 Å
Ce ×1 at 0.5000 0.0000 0.0000; neighbours 6 O at 2.11–2.32 Å
Ce ×1 at 0.0000 0.5000 0.5000; neighbours 6 O at 2.16–2.37 Å
Bi ×1 at 0.0000 0.5000 0.0000; neighbours 6 O at 2.10–2.12 Å
Bi ×1 at 0.5000 0.0000 0.5000; neighbours 6 O at 2.30–2.34 Å
O ×2 at 0.2104 0.7675 0.0393; neighbours 1 Bi at 2.12 Å, 1 Ce at 2.29 Å, 2 Ba at 2.75–3.09 Å, 1 Sr at 2.84 Å
O ×2 at 0.2970 0.3129 0.4471; neighbours 1 Ce at 2.18 Å, 1 Bi at 2.33 Å, 2 Sr at 2.48–3.05 Å, 1 Ba at 2.99 Å
O ×2 at 0.2715 0.2941 0.0537; neighbours 1 Bi at 2.12 Å, 1 Ce at 2.32 Å, 2 Sr at 2.64–3.18 Å, 1 Ba at 2.85 Å
O ×2 at 0.1900 0.7912 0.4622; neighbours 1 Ce at 2.16 Å, 1 Bi at 2.30 Å, 2 Ba at 2.59–2.94 Å, 1 Sr at 2.97 Å
O ×2 at 0.4257 0.0476 0.7636; neighbours 1 Ce at 2.11 Å, 1 Bi at 2.34 Å, 1 Sr at 2.59 Å, 2 Ba at 2.66–3.47 Å
O ×2 at 0.0952 0.5074 0.7662; neighbours 1 Bi at 2.10 Å, 1 Ce at 2.37 Å, 1 Sr at 2.56 Å, 2 Ba at 2.90–3.40 Å
Volume 160.9 Å³ per formula unit, formation energy -2624 kJ/mol

---

Ba3BiCl3O3
Space group Pnma (No. 62), 40 atoms in the conventional cell
Cell: a = 6.999 Å, b = 11.993 Å, c = 11.934 Å
Ba ×8 at 0.1726 0.5683 0.3879; neighbours 3 O at 2.55–2.71 Å, 6 Cl at 3.17–4.02 Å
Ba ×4 at 0.6496 0.7500 0.4738; neighbours 3 O at 2.57–2.63 Å, 6 Cl at 3.11–3.98 Å
Bi ×4 at 0.0966 0.7500 0.6290; neighbours 3 O at 2.05–2.07 Å
Cl ×8 at 0.8867 0.5029 0.8655; neighbours 6 Ba at 3.17–4.02 Å
Cl ×4 at 0.0835 0.2500 0.7344; neighbours 6 Ba at 3.11–3.32 Å
O ×8 at 0.0696 0.3722 0.4455; neighbours 1 Bi at 2.07 Å, 3 Ba at 2.55–2.71 Å
O ×4 at 0.7150 0.2500 0.5025; neighbours 1 Bi at 2.05 Å, 3 Ba at 2.57–2.66 Å
Volume 250.4 Å³ per formula unit, formation energy -2563 kJ/mol

---

BaBi4Cl2O6
Space group I4/mmm (No. 139), 26 atoms in the conventional cell
Cell: a = 3.917 Å, c = 31.190 Å
Ba ×2 at 0.5000 0.5000 0.0000; neighbours 8 O at 2.69 Å
Bi ×4 at 0.0000 0.0000 0.2107; neighbours 4 O at 2.31 Å, 4 Cl at 3.08 Å
Bi ×4 at 0.5000 0.5000 0.4110; neighbours 4 O at 2.17 Å
Cl ×4 at 0.0000 0.0000 0.3322; neighbours 4 Bi at 3.08 Å
O ×8 at 0.0000 0.5000 0.4411; neighbours 2 Bi at 2.17 Å, 2 Ba at 2.69 Å
O ×4 at 0.0000 0.5000 0.2500; neighbours 4 Bi at 2.31 Å
Volume 239.3 Å³ per formula unit, formation energy -1860 kJ/mol
Same arrangement of atoms: BaBi4Br2O6